## Relaxed crystal structure (calculated, machine-learned potential, ±0.05 eV/atom)

### MgTi
Space group C2 (No. 5), 12 atoms in the conventional cell
Cell: a = 9.173 Å, b = 5.218 Å, c = 5.871 Å, β = 124.54 °
Mg ×2; neighbours 4 Mg at 2.94–2.98 Å, 8 Ti at 3.02–3.06 Å
Mg ×4; neighbours 7 Ti at 2.93–3.08 Å, 5 Mg at 2.94–3.04 Å
Ti ×4; neighbours 5 Ti at 2.89–3.09 Å, 7 Mg at 2.93–3.08 Å
Ti ×2; neighbours 4 Ti at 2.89–3.01 Å, 8 Mg at 3.01–3.08 Å
Volume 38.6 Å³ per formula unit, formation energy 0.231 eV/atom

* * *

## Crystal structures of MgTi8O16 (±4 kcal/mol)

1) P-1, 266.7 Å³ per formula unit, energy above the lowest 4.0 kcal/mol; a = 5.266 Å, b = 5.530 Å, c = 9.166 Å, α = 91.5 °, β = 91.8 °, γ = 90.4 °
   Mg: 6 O at 1.91–2.10 Å
   Ti: 6 O at 1.79–2.27 Å, 0 to 2 Ti at 2.77–2.87 Å
   O: 3 Ti at 1.79–2.27 Å, 0 to 1 Mg at 1.91–2.10 Å
2) P1, 263.9 Å³ per formula unit, energy above the lowest 0.0 kcal/mol; a = 5.121 Å, b = 5.557 Å, c = 9.281 Å, α = 88.0 °, β = 89.2 °, γ = 89.1 °
   Mg: 6 O at 1.92–2.51 Å
   Ti: 6 O at 1.82–2.19 Å, 0 to 2 Ti at 2.67–2.87 Å
   O: 3 Ti at 1.82–2.19 Å, 0 to 1 Mg at 1.92–2.51 Å

* * *

## Crystal structures of Mg2Ti2O5 (±6 kJ/mol)

A) Cc, 96.1 Å³ per formula unit, relative energy 0.0 kJ/mol; a = 14.151 Å, b = 5.213 Å, c = 5.505 Å, β = 108.8 °
   Mg: 4 to 6 O at 1.95–2.11 Å
   Ti: 6 O at 1.94–2.49 Å
   O: 2 Mg at 1.95–2.11 Å, 2 to 3 Ti at 1.94–2.49 Å

B) Pmc2_1, 103.8 Å³ per formula unit, relative energy 113.6 kJ/mol; a = 3.155 Å, b = 5.961 Å, c = 11.037 Å
   Mg: 4 to 6 O at 1.92–2.24 Å
   Ti: 5 O at 1.88–2.17 Å
   O: 2 Ti at 1.88–2.17 Å, 2 Mg at 1.92–2.24 Å

* * *

## Crystal structures of MgTi2O4 (±7 meV/atom)

1) P-1, 74.6 Å³ per formula unit, energy above the lowest 223 meV/atom; a = 2.951 Å, b = 5.033 Å, c = 5.035 Å, α = 93.9 °, β = 90.8 °, γ = 90.7 °
   Mg (0.000, 0.500, 0.500): 6 O at 1.96–2.09 Å
   Ti (0.500, 0.500, 0.000): 6 O at 1.97–2.21 Å
   Ti (0.000, 0.000, 0.500): 6 O at 2.06–2.12 Å
   O (0.499, 0.246, 0.343): 2 Mg at 2.06–2.09 Å, 3 Ti at 2.11–2.21 Å
   O (0.015, 0.286, 0.812): 1 Mg at 1.96 Å, 3 Ti at 1.97–2.08 Å
2) P4_12_12, 76.1 Å³ per formula unit, energy above the lowest 0 meV/atom; a = 6.001 Å, c = 8.452 Å
   Mg (0.746, 0.254, 0.750): 4 O at 1.95–1.97 Å
   Ti (0.992, 0.752, 0.881): 6 O at 2.02–2.11 Å, 1 Ti at 2.86 Å
   O (0.485, 0.757, 0.630): 1 Mg at 1.95 Å, 3 Ti at 2.02–2.08 Å
   O (0.245, 0.976, 0.867): 1 Mg at 1.97 Å, 3 Ti at 2.02–2.11 Å
3) Imm2, 76.1 Å³ per formula unit, energy above the lowest 77 meV/atom; a = 5.844 Å, b = 5.997 Å, c = 8.685 Å
   Mg (0.500, 0.252, 0.003): 6 O at 2.06–2.10 Å
   Ti (0.000, 0.000, 0.118): 4 O at 1.92–1.95 Å
   Ti (0.500, 0.000, 0.375): 4 O at 1.94 Å
   Ti (0.236, 0.500, 0.250): 6 O at 1.98–2.12 Å, 1 Ti at 2.75 Å
   O (0.252, 0.500, 0.022): 2 Ti at 1.95–1.98 Å, 2 Mg at 2.08 Å
   O (0.500, 0.259, 0.240): 3 Ti at 1.94–2.12 Å, 1 Mg at 2.06 Å
   O (0.000, 0.244, 0.261): 3 Ti at 1.92–2.06 Å, 1 Mg at 2.10 Å
   O (0.760, 0.500, 0.478): 2 Ti at 1.95–1.98 Å, 2 Mg at 2.07 Å

* * *

## Relaxed crystal structures (±0.05 eV/atom)

Mg2Ti
Space group Pmmn (No. 59), 12 atoms in the conventional cell, origin choice 2
Cell: a = 4.909 Å, b = 9.219 Å, c = 5.429 Å
Mg ×2 at 0.7500 0.7500 0.0935; neighbours 8 Mg at 3.04–3.09 Å, 4 Ti at 3.05–3.18 Å
Mg ×4 at 0.7500 0.0793 0.0966; neighbours 4 Ti at 3.02–3.19 Å, 8 Mg at 3.03–3.25 Å
Mg ×2 at 0.7500 0.2500 0.5739; neighbours 6 Ti at 3.01–3.09 Å, 6 Mg at 3.03–3.25 Å
Ti ×4 at 0.7500 0.9151 0.5798; neighbours 9 Mg at 3.01–3.19 Å, 3 Ti at 3.04 Å
Volume 61.4 Å³ per formula unit, formation energy 0.216 eV/atom

MgTi
Space group Cmmm (No. 65), 20 atoms in the conventional cell
Cell: a = 4.141 Å, b = 22.763 Å, c = 4.138 Å
Mg ×4 at 0.5000 0.1024 0.0000; neighbours 6 Mg at 2.93–3.12 Å, 6 Ti at 3.12–3.19 Å
Mg ×2 at 0.0000 0.5000 0.5000; neighbours 4 Ti at 2.93 Å, 8 Mg at 3.11 Å
Mg ×4 at 0.5000 0.3980 0.5000; neighbours 6 Mg at 2.93–3.11 Å, 6 Ti at 3.11–3.20 Å
Ti ×4 at 0.5000 0.2936 0.0000; neighbours 8 Ti at 2.83–2.93 Å, 4 Mg at 3.14 Å
Ti ×4 at 0.5000 0.2090 0.5000; neighbours 8 Ti at 2.79–2.93 Å, 4 Mg at 3.19 Å
Ti ×2 at 0.5000 0.5000 0.0000; neighbours 12 Mg at 2.93–3.12 Å
Volume 39.0 Å³ per formula unit, formation energy 0.107 eV/atom

* * *

## Relaxed crystal structures (±1.2 kcal/mol per atom)

MgTi
Space group Amm2 (No. 38), 20 atoms in the conventional cell
Cell: a = 4.851 Å, b = 15.346 Å, c = 5.267 Å
Mg ×4 at 0.0000 0.1948 0.7946; neighbours 6 Ti at 2.99–3.32 Å, 6 Mg at 3.04–3.13 Å
Mg ×4 at 0.5000 0.3032 0.6412; neighbours 7 Mg at 3.02–3.10 Å, 5 Ti at 3.06–3.28 Å
Mg ×2 at 0.5000 0.0000 0.1210; neighbours 10 Ti at 2.92–3.02 Å, 2 Mg at 3.02 Å
Ti ×4 at 0.5000 0.0897 0.6313; neighbours 5 Ti at 2.75–2.97 Å, 7 Mg at 2.92–3.28 Å
Ti ×4 at 0.0000 0.4113 0.8070; neighbours 5 Ti at 2.72–3.01 Å, 7 Mg at 2.95–3.32 Å
Ti ×2 at 0.0000 0.5000 0.2972; neighbours 8 Ti at 2.92–3.01 Å, 4 Mg at 2.97–2.99 Å
Volume 39.2 Å³ per formula unit, formation energy 8 kcal/mol

---

NaRe3
Space group Fm-3m (No. 225), 16 atoms in the conventional cell
Cell: a = 6.204 Å
Na ×4 at 0.5000 0.0000 0.0000; neighbours 14 Re at 2.69–3.10 Å
Re ×8 at 0.2500 0.2500 0.2500; neighbours 10 Re at 2.69–3.10 Å, 4 Na at 2.69 Å
Re ×4 at 0.5000 0.0000 0.5000; neighbours 8 Re at 2.69 Å, 6 Na at 3.10 Å
Volume 59.7 Å³ per formula unit, formation energy 81 kcal/mol

---

La2GeS5
Space group P2_1/c (No. 14), 32 atoms in the conventional cell
Cell: a = 7.626 Å, b = 12.675 Å, c = 7.870 Å, β = 101.25 °
La ×4 at 0.1593 0.1667 0.6348; neighbours 9 S at 2.89–3.32 Å
La ×4 at 0.7608 0.0940 0.9589; neighbours 8 S at 2.83–3.14 Å
Ge ×4 at 0.3382 0.6169 0.0903; neighbours 4 S at 2.18–2.25 Å
S ×4 at 0.1280 0.7056 0.1968; neighbours 1 Ge at 2.25 Å, 4 La at 3.01–3.21 Å
S ×4 at 0.8300 0.0258 0.6191; neighbours 1 Ge at 2.21 Å, 3 La at 2.96–3.16 Å
S ×4 at 0.4640 0.2337 0.4534; neighbours 1 Ge at 2.19 Å, 3 La at 3.07–3.32 Å
S ×4 at 0.8616 0.8795 0.0000; neighbours 4 La at 2.83–2.97 Å
S ×4 at 0.4217 0.4935 0.2827; neighbours 1 Ge at 2.18 Å, 3 La at 2.91–2.97 Å
Volume 186.5 Å³ per formula unit, formation energy -327 kcal/mol

---

Rb2CuCl4
Space group Cmce (No. 64), 28 atoms in the conventional cell
Cell: a = 15.457 Å, b = 7.085 Å, c = 7.090 Å
Rb ×8 at 0.3608 0.5000 0.0000; neighbours 9 Cl at 3.23–3.55 Å
Cu ×4 at 0.0000 0.0000 0.5000; neighbours 6 Cl at 2.26–2.76 Å
Cl ×8 at 0.1521 0.0000 0.5000; neighbours 1 Cu at 2.35 Å, 5 Rb at 3.23–3.55 Å
Cl ×8 at 0.5000 0.2748 0.2750; neighbours 2 Cu at 2.26–2.76 Å, 4 Rb at 3.31 Å
Volume 194.1 Å³ per formula unit, formation energy -266 kcal/mol

---

Ho2Al3Ge4
Space group Cmce (No. 64), 36 atoms in the conventional cell
Cell: a = 5.936 Å, b = 14.669 Å, c = 7.763 Å
Ho ×8 at 0.5000 0.8855 0.9207; neighbours 8 Ge at 3.03–3.15 Å, 7 Al at 3.19–3.67 Å, 3 Ho at 3.58–3.98 Å
Al ×4 at 0.5000 0.0000 0.5000; neighbours 6 Ge at 2.53–2.75 Å, 6 Ho at 3.47–3.67 Å
Al ×8 at 0.2500 0.7153 0.7500; neighbours 5 Ge at 2.51–2.82 Å, 2 Al at 2.97 Å, 4 Ho at 3.19–3.31 Å
Ge ×8 at 0.2500 0.5445 0.7500; neighbours 3 Al at 2.51–2.53 Å, 4 Ho at 3.07–3.13 Å
Ge ×8 at 0.5000 0.8145 0.5544; neighbours 5 Al at 2.57–2.82 Å, 4 Ho at 3.03–3.15 Å
Volume 169.0 Å³ per formula unit, formation energy -102 kcal/mol

---

LiAgF2
Space group C2/c (No. 15), 32 atoms in the conventional cell
Cell: a = 5.521 Å, b = 11.022 Å, c = 6.592 Å, β = 90.16 °
Li ×8 at 0.2500 0.8143 0.6443; neighbours 4 F at 1.80–1.84 Å
Ag ×8 at 0.2500 0.9331 0.0561; neighbours 5 F at 2.28–2.65 Å
F ×8 at 0.2500 0.8504 0.3724; neighbours 2 Li at 1.82–1.84 Å, 1 Ag at 2.28 Å
F ×4 at 0.5000 0.6016 0.2500; neighbours 2 Li at 1.80 Å, 4 Ag at 2.47–2.65 Å
F ×4 at 0.5000 0.8990 0.7500; neighbours 2 Li at 1.80 Å, 4 Ag at 2.48–2.64 Å
Volume 50.1 Å³ per formula unit, formation energy -190 kcal/mol